Crystal structure (computed, from a machine-learned potential, ±0.03 eV per atom)

### Co2AlO4
Space group C2/c (No. 15), 28 atoms in the conventional cell
Cell: a = 6.900 Å, b = 9.795 Å, c = 5.025 Å, β = 131.30 °
Al ×4; neighbours 6 O at 1.90–2.02 Å
Co ×4; neighbours 4 O at 1.85 Å, 2 Co at 2.51 Å
Co ×4; neighbours 4 O at 1.82–1.92 Å
O ×8; neighbours 2 Co at 1.86–1.92 Å, 2 Al at 1.90–2.02 Å
O ×8; neighbours 2 Co at 1.82–1.85 Å, 1 Al at 1.90 Å
Volume 63.8 Å³ per formula unit, formation energy −12.08 eV per formula unit